## Crystal structures of NiPO4 (computed, from a machine-learned potential, ±7 meV/atom)

a) R3, 79.6 Å³ per formula unit, relative energy 103 meV/atom; a = 13.631 Å, c = 8.908 Å
   Ni: 4 O at 1.82–1.84 Å
   P: 4 O at 1.52–1.54 Å
   O: 1 P at 1.52–1.54 Å, 1 Ni at 1.82–1.84 Å

b) P2_1/c, 60.2 Å³ per formula unit, relative energy 26 meV/atom; a = 5.579 Å, b = 4.590 Å, c = 9.398 Å, β = 90.9 °
   Ni: 6 O at 1.84–2.15 Å
   P: 4 O at 1.52–1.57 Å
   O: 1 P at 1.52–1.57 Å, 1 to 2 Ni at 1.84–2.15 Å

c) Pna2_1, 81.9 Å³ per formula unit, relative energy 85 meV/atom; a = 9.908 Å, b = 4.876 Å, c = 6.784 Å
   Ni: 4 O at 1.82 Å
   P: 4 O at 1.53 Å
   O: 1 P at 1.53 Å, 1 Ni at 1.82 Å

d) P2_1/c, 81.4 Å³ per formula unit, relative energy 98 meV/atom; a = 4.987 Å, b = 9.166 Å, c = 8.194 Å, β = 119.7 °
   Ni: 4 O at 1.82–1.86 Å
   P: 4 O at 1.53 Å
   O: 1 P at 1.53 Å, 1 Ni at 1.82–1.86 Å

e) Pbcm, 77.8 Å³ per formula unit, relative energy 433 meV/atom; a = 7.222 Å, b = 8.907 Å, c = 9.671 Å
   Ni: 6 O at 1.99–2.25 Å
   P: 3 O at 1.44–1.56 Å
   O: 0 to 1 O at 1.32 Å, 0 to 2 Ni at 1.99–2.25 Å, 0 to 1 P at 1.44–1.56 Å

f) Cc, 83.0 Å³ per formula unit, relative energy 90 meV/atom; a = 17.269 Å, b = 9.780 Å, c = 16.852 Å, β = 111.0 °
   Ni: 4 O at 1.82–1.84 Å
   P: 4 O at 1.52–1.54 Å
   O: 1 P at 1.52–1.54 Å, 1 Ni at 1.82–1.84 Å

g) P1, 67.2 Å³ per formula unit, relative energy 156 meV/atom; a = 6.932 Å, b = 7.262 Å, c = 9.100 Å, α = 90.1 °, β = 91.1 °, γ = 118.2 °
   Ni: 5 O at 1.79–2.23 Å
   P: 4 O at 1.48–1.64 Å
   O: 1 P at 1.48–1.64 Å, 0 to 3 Ni at 1.79–2.23 Å

h) C2/c, 58.5 Å³ per formula unit, relative energy 0 meV/atom; a = 5.150 Å, b = 7.508 Å, c = 6.063 Å, β = 93.4 °
   Ni: 6 O at 1.83–2.12 Å
   P: 4 O at 1.51–1.57 Å
   O: 1 P at 1.51–1.57 Å, 1 to 2 Ni at 1.83–2.12 Å

---

## Crystal structures of NiPbO3

1) P4mm, 55.7 Å³ per formula unit, energy above the lowest 292 meV/atom
   Ni: 6 O at 1.89–2.09 Å
   Pb: 8 O at 2.39–2.67 Å
   O: 2 Ni at 1.89 Å, 2 Pb at 2.39 Å
   O: 2 Ni at 1.89–2.09 Å, 4 Pb at 2.67 Å

2) R3c, 57.8 Å³ per formula unit, energy above the lowest 0 meV/atom
   Ni: 6 O at 2.03–2.10 Å
   Pb: 6 O at 2.11–2.27 Å
   O: 2 Ni at 2.03–2.10 Å, 2 Pb at 2.11–2.27 Å

---

## Crystal structures of NiPr2O4 (±1.1 kcal/mol)

a) P4_2/ncm, 90.8 Å³ per formula unit, energy above the lowest 0.0 kcal/mol; a = 5.481 Å, c = 12.090 Å; origin choice 2
   Pr (0.487, 0.487, 0.863): 9 O at 2.28–3.12 Å
   Ni (0.500, 0.500, 0.500): 6 O at 1.94–2.20 Å
   O (0.750, 0.750, 0.474): 2 Ni at 1.96 Å, 4 Pr at 2.43–2.70 Å
   O (0.250, 0.750, 0.500): 2 Ni at 1.94 Å, 4 Pr at 2.55 Å
   O (0.547, 0.547, 0.679): 1 Ni at 2.20 Å, 5 Pr at 2.28–3.12 Å

b) Cmce, 90.6 Å³ per formula unit, energy above the lowest 0.0 kcal/mol; a = 5.361 Å, b = 12.104 Å, c = 5.585 Å
   Pr (0.000, 0.863, 0.015): 9 O at 2.27–3.28 Å
   Ni (0.500, 0.000, 0.000): 6 O at 1.95–2.20 Å
   O (0.000, 0.679, 0.935): 1 Ni at 2.20 Å, 5 Pr at 2.27–3.28 Å
   O (0.250, 0.981, 0.750): 2 Ni at 1.95 Å, 4 Pr at 2.46–2.66 Å

c) I4/mmm, 89.2 Å³ per formula unit, energy above the lowest 2.3 kcal/mol; a = 3.822 Å, c = 12.213 Å
   Pr (0.500, 0.500, 0.136): 9 O at 2.26–2.75 Å
   Ni (0.000, 0.000, 0.000): 6 O at 1.91–2.18 Å
   O (0.500, 0.500, 0.321): 1 Ni at 2.18 Å, 5 Pr at 2.26–2.75 Å
   O (0.500, 0.000, 0.500): 2 Ni at 1.91 Å, 4 Pr at 2.53 Å